Crystal structures of NaMg14Ni (calculated, machine-learned potential, ±10 kJ/mol)

1) P-6m2, 348.8 Å³ per formula unit, relative energy 0.0 kJ/mol; a = 6.311 Å, c = 10.113 Å
   Na: 12 Mg at 3.16–3.24 Å
   Mg: 10 to 12 Mg at 3.00–3.28 Å, 0 to 2 Ni at 2.93–3.16 Å, 0 to 2 Na at 3.16–3.24 Å
   Ni: 12 Mg at 2.93–3.16 Å
2) Amm2, 349.5 Å³ per formula unit, relative energy 7.1 kJ/mol; a = 10.059 Å, b = 6.342 Å, c = 10.958 Å
   Na: 10 Mg at 3.07–3.18 Å, 2 Ni at 3.18 Å
   Mg: 8 to 12 Mg at 2.99–3.31 Å, 0 to 1 Ni at 2.88–3.00 Å, 0 to 2 Na at 3.07–3.18 Å
   Ni: 8 Mg at 2.88–3.00 Å, 2 Na at 3.18 Å

---

Crystal structures of NaMg14Sb (±2 kcal/mol)

A) Amm2, 368.7 Å³ per formula unit, relative energy 0.0 kcal/mol; a = 10.389 Å, b = 6.362 Å, c = 11.156 Å
   Na: 2 Sb at 3.18 Å, 10 Mg at 3.18–3.25 Å
   Mg: 8 to 12 Mg at 3.12–3.24 Å, 0 to 2 Sb at 3.17–3.25 Å, 0 to 2 Na at 3.18–3.25 Å
   Sb: 10 Mg at 3.17–3.25 Å, 2 Na at 3.18 Å
B) P-6m2, 370.4 Å³ per formula unit, relative energy 5.8 kcal/mol; a = 6.405 Å, c = 10.426 Å
   Na: 12 Mg at 3.20–3.25 Å
   Mg: 10 to 12 Mg at 3.15–3.26 Å, 0 to 2 Na at 3.20–3.25 Å, 0 to 2 Sb at 3.17–3.20 Å
   Sb: 12 Mg at 3.17–3.20 Å

---

Crystal structures of NaMg14Si (±7 meV/atom)

a) Amm2, 356.1 Å³ per formula unit, relative energy 0 meV/atom; a = 10.219 Å, b = 6.347 Å, c = 10.983 Å
   Na: 10 Mg at 3.12–3.21 Å, 2 Si at 3.17 Å
   Mg: 8 to 12 Mg at 3.08–3.27 Å, 0 to 1 Si at 3.07–3.08 Å, 0 to 2 Na at 3.12–3.21 Å
   Si: 8 Mg at 3.07–3.08 Å, 2 Na at 3.17 Å

b) P-6m2, 356.5 Å³ per formula unit, relative energy 6 meV/atom; a = 6.337 Å, c = 10.249 Å
   Na: 12 Mg at 3.17–3.25 Å
   Mg: 10 to 12 Mg at 3.06–3.25 Å, 0 to 2 Na at 3.17–3.25 Å, 0 to 1 Si at 3.03 Å
   Si: 6 Mg at 3.03 Å

---

Crystal structures of NaMg14Sn

1) Amm2, 368.4 Å³ per formula unit, relative energy 0 meV/atom
   Na: 10 Mg at 3.17–3.25 Å, 2 Sn at 3.20 Å
   Mg: 8 to 12 Mg at 3.13–3.27 Å, 0 to 2 Sn at 3.17–3.23 Å, 0 to 2 Na at 3.17–3.25 Å
   Sn: 10 Mg at 3.17–3.23 Å, 2 Na at 3.20 Å

2) P-6m2, 369.1 Å³ per formula unit, relative energy 9 meV/atom
   Na: 12 Mg at 3.20–3.25 Å
   Mg: 10 to 12 Mg at 3.15–3.25 Å, 0 to 2 Sn at 3.15–3.20 Å, 0 to 2 Na at 3.20–3.25 Å
   Sn: 12 Mg at 3.15–3.20 Å